# Relaxed crystal structures (computed, ±5 kJ/mol per atom)

Nd3Au4
Space group R-3 (No. 148), 42 atoms in the conventional cell
Cell: a = 13.673 Å, c = 6.057 Å
Nd ×18 at 0.1654 0.4541 0.4350; neighbours 9 Au at 2.93–3.34 Å, 9 Nd at 3.54–4.60 Å
Au ×18 at 0.9435 0.2193 0.2844; neighbours 7 Nd at 2.93–3.34 Å, 3 Au at 2.97–3.09 Å
Au ×3 at 0.0000 0.0000 0.5000; neighbours 2 Au at 3.03 Å, 6 Nd at 3.11 Å
Au ×3 at 0.3333 0.6667 0.6667; neighbours 6 Nd at 3.00 Å, 2 Au at 3.03 Å
Volume 163.5 Å³ per formula unit, formation energy -531 kJ/mol

Pm2PdCu
Space group Fm-3m (No. 225), 16 atoms in the conventional cell
Cell: a = 7.057 Å
Pm ×8 at 0.2500 0.7500 0.2500; neighbours 4 Cu at 3.06 Å, 4 Pd at 3.06 Å, 6 Pm at 3.53 Å
Cu ×4 at 0.0000 0.0000 0.0000; neighbours 8 Pm at 3.06 Å
Pd ×4 at 0.0000 0.5000 0.0000; neighbours 8 Pm at 3.06 Å
Volume 87.9 Å³ per formula unit, formation energy -189 kJ/mol

AgH2NSO3
Space group Pbca (No. 61), 64 atoms in the conventional cell
Cell: a = 7.729 Å, b = 11.640 Å, c = 8.059 Å
Ag ×8 at 0.6149 0.1030 0.7542; neighbours 1 N at 2.30 Å, 4 O at 2.40–2.58 Å
H ×8 at 0.5060 0.8880 0.6286; neighbours 1 N at 1.02 Å
H ×8 at 0.7233 0.8913 0.6254; neighbours 1 N at 1.02 Å
S ×8 at 0.8791 0.3352 0.8700; neighbours 3 O at 1.45–1.47 Å, 1 N at 1.66 Å
N ×8 at 0.6151 0.9096 0.6936; neighbours 2 H at 1.02 Å, 1 S at 1.66 Å, 1 Ag at 2.30 Å
O ×8 at 0.8668 0.2127 0.8285; neighbours 1 S at 1.47 Å, 2 Ag at 2.40 Å
O ×8 at 0.7259 0.3767 0.9536; neighbours 1 S at 1.45 Å, 1 Ag at 2.58 Å
O ×8 at 0.5413 0.1377 0.0494; neighbours 1 S at 1.45 Å, 1 Ag at 2.48 Å
Volume 90.6 Å³ per formula unit, formation energy -639 kJ/mol

Mg6TiCu
Space group Amm2 (No. 38), 16 atoms in the conventional cell
Cell: a = 4.846 Å, b = 6.069 Å, c = 10.851 Å
Mg ×4 at 0.0000 0.7416 0.0847; neighbours 2 Cu at 2.90–3.32 Å, 8 Mg at 2.93–3.14 Å, 2 Ti at 3.02 Å
Mg ×2 at 0.0000 0.0000 0.3285; neighbours 10 Mg at 2.99–3.14 Å, 2 Cu at 3.04 Å
Mg ×4 at 0.5000 0.2578 0.4198; neighbours 8 Mg at 2.94–3.16 Å, 2 Ti at 2.98–3.24 Å, 2 Cu at 3.05 Å
Mg ×2 at 0.5000 0.0000 0.1668; neighbours 10 Mg at 2.99–3.16 Å, 2 Ti at 3.04 Å
Ti ×2 at 0.5000 0.5000 0.1808; neighbours 2 Cu at 2.83 Å, 10 Mg at 2.98–3.24 Å
Cu ×2 at 0.0000 0.5000 0.3152; neighbours 2 Ti at 2.83 Å, 10 Mg at 2.90–3.32 Å
Volume 159.6 Å³ per formula unit, formation energy 93 kJ/mol